## Crystal structures (computed, from a machine-learned potential, ±1.2 kcal/mol per atom)

### BaMnVF7
Space group P-1 (No. 2), 40 atoms in the conventional cell
Cell: a = 5.147 Å, b = 7.279 Å, c = 14.922 Å, α = 90.19 °, β = 91.68 °, γ = 109.25 °
Ba ×2 at 0.6565 0.3962 0.3859; neighbours 12 F at 2.64–3.38 Å
Ba ×2 at 0.2539 0.6093 0.1235; neighbours 12 F at 2.53–3.48 Å
Mn ×2 at 0.3656 0.7779 0.3692; neighbours 6 F at 2.03–2.20 Å
Mn ×2 at 0.5817 0.2026 0.1258; neighbours 7 F at 2.04–2.43 Å
V ×1 at 0.0000 0.0000 0.0000; neighbours 6 F at 1.91–2.00 Å
V ×1 at 0.0000 0.0000 0.5000; neighbours 6 F at 1.89–2.01 Å
V ×2 at 0.9780 0.0433 0.2534; neighbours 7 F at 1.95–2.23 Å
F ×2 at 0.3804 0.1523 0.9962; neighbours 1 V at 1.91 Å, 1 Mn at 2.14 Å, 1 Ba at 2.79 Å
F ×2 at 0.2486 0.8587 0.4954; neighbours 1 V at 1.89 Å, 1 Mn at 2.13 Å, 1 Ba at 2.72 Å
F ×2 at 0.6823 0.4893 0.0927; neighbours 1 Mn at 2.04 Å, 3 Ba at 2.68–3.35 Å
F ×2 at 0.1960 0.5091 0.4277; neighbours 1 Mn at 2.07 Å, 3 Ba at 2.68–2.88 Å
F ×2 at 0.4825 0.6183 0.2765; neighbours 1 Mn at 2.03 Å, 2 Ba at 2.53–2.64 Å
F ×2 at 0.9176 0.2985 0.2245; neighbours 1 V at 2.03 Å, 1 Mn at 2.17 Å, 2 Ba at 2.83–2.99 Å
F ×2 at 0.6612 0.9505 0.1700; neighbours 1 V at 1.95 Å, 1 Mn at 2.11 Å, 1 Ba at 2.74 Å
F ×2 at 0.6762 0.0290 0.3323; neighbours 1 V at 1.95 Å, 1 Mn at 2.08 Å, 1 Ba at 2.82 Å
F ×2 at 0.3511 0.2171 0.2353; neighbours 1 V at 1.95 Å, 1 Mn at 2.07 Å, 2 Ba at 2.76–3.48 Å
F ×2 at 0.0508 0.7962 0.2794; neighbours 1 V at 1.99 Å, 1 Mn at 2.11 Å, 2 Ba at 3.07–3.38 Å
F ×2 at 0.7193 0.7716 0.4536; neighbours 1 V at 1.92 Å, 1 Mn at 2.20 Å, 2 Ba at 2.82–3.12 Å
F ×2 at 0.9303 0.2320 0.0365; neighbours 1 V at 1.92 Å, 1 Mn at 2.22 Å, 2 Ba at 2.92–2.97 Å
F ×2 at 0.8457 0.9027 0.6195; neighbours 2 V at 2.01–2.06 Å, 1 Ba at 2.78 Å
F ×2 at 0.8775 0.0383 0.8754; neighbours 2 V at 2.00–2.23 Å, 1 Mn at 2.43 Å, 1 Ba at 2.86 Å
Volume 131.9 Å³ per formula unit, formation energy -787 kcal/mol

### Na12Cu2MnH16S8O32
Space group P2_1/c (No. 14), 142 atoms in the conventional cell
Cell: a = 9.645 Å, b = 12.883 Å, c = 16.032 Å, β = 126.00 °
Na ×4 at 0.2588 0.9578 0.4248; neighbours 6 O at 2.29–2.71 Å
Na ×4 at 0.4338 0.7259 0.4531; neighbours 6 O at 2.29–2.82 Å
Na ×4 at 0.8246 0.8474 0.2602; neighbours 6 O at 2.35–2.74 Å
Na ×4 at 0.9798 0.0934 0.1995; neighbours 7 O at 2.36–2.98 Å
Na ×4 at 0.7320 0.6168 0.3835; neighbours 5 O at 2.31–2.41 Å
Na ×4 at 0.5515 0.9425 0.3297; neighbours 7 O at 2.31–2.89 Å
Mn ×2 at 0.0000 0.0000 0.5000; neighbours 6 O at 2.17–2.21 Å
Cu ×4 at 0.0955 0.7487 0.1265; neighbours 2 S at 2.22–2.24 Å
H ×4 at 0.5324 0.1297 0.3735; neighbours 1 O at 0.97 Å
H ×4 at 0.3919 0.1249 0.3926; neighbours 1 O at 0.98 Å
H ×4 at 0.6216 0.9765 0.1046; neighbours 1 O at 0.97 Å
H ×4 at 0.6979 0.9121 0.0616; neighbours 1 O at 0.97 Å
H ×4 at 0.5010 0.7520 0.2360; neighbours 1 O at 0.97 Å
H ×4 at 0.4511 0.8204 0.1451; neighbours 1 O at 0.97 Å
H ×4 at 0.0435 0.4934 0.4363; neighbours 1 O at 0.97 Å
H ×4 at 0.2042 0.5654 0.4983; neighbours 1 O at 0.98 Å
S ×4 at 0.0962 0.7525 0.4858; neighbours 3 O at 1.51 Å
S ×4 at 0.1672 0.8861 0.2276; neighbours 3 O at 1.51 Å, 1 Cu at 2.22 Å
S ×4 at 0.7294 0.1125 0.2785; neighbours 3 O at 1.50–1.52 Å
S ×4 at 0.8317 0.8137 0.5562; neighbours 3 O at 1.49–1.53 Å, 1 Cu at 2.24 Å
O ×4 at 0.2514 0.7022 0.5016; neighbours 1 S at 1.51 Å, 2 Na at 2.32–2.98 Å
O ×4 at 0.9437 0.7072 0.3870; neighbours 1 S at 1.51 Å, 3 Na at 2.32–2.44 Å
O ×4 at 0.1891 0.9828 0.1831; neighbours 1 S at 1.51 Å, 3 Na at 2.38–2.89 Å
O ×4 at 0.3349 0.8678 0.3312; neighbours 1 S at 1.51 Å, 3 Na at 2.31–2.42 Å
O ×4 at 0.5528 0.1170 0.2554; neighbours 1 S at 1.52 Å, 2 Na at 2.31–2.55 Å
O ×4 at 0.6920 0.7436 0.4780; neighbours 1 S at 1.49 Å, 2 Na at 2.29–2.41 Å
O ×4 at 0.8046 0.9160 0.4995; neighbours 1 S at 1.53 Å, 1 Mn at 2.17 Å, 2 Na at 2.32–2.38 Å
O ×4 at 0.5087 0.1027 0.4202; neighbours 2 H at 0.97 Å, 3 Na at 2.29–2.82 Å
O ×4 at 0.0988 0.8664 0.4630; neighbours 1 S at 1.52 Å, 1 Mn at 2.21 Å, 2 Na at 2.29–2.74 Å
O ×4 at 0.8033 0.0094 0.3341; neighbours 1 S at 1.52 Å, 1 Mn at 2.18 Å, 2 Na at 2.47–2.54 Å
O ×4 at 0.7070 0.1023 0.1779; neighbours 1 S at 1.50 Å, 2 Na at 2.33–2.45 Å
O ×4 at 0.6234 0.9060 0.0834; neighbours 2 H at 0.97 Å, 2 Na at 2.43–2.47 Å
O ×4 at 0.5372 0.8141 0.2190; neighbours 2 H at 0.97 Å, 2 Na at 2.37–2.48 Å
O ×4 at 0.0401 0.9149 0.2497; neighbours 1 S at 1.51 Å, 3 Na at 2.35–2.39 Å
O ×4 at 0.8020 0.8412 0.6364; neighbours 1 S at 1.51 Å, 2 Na at 2.36–2.71 Å
O ×4 at 0.1682 0.4934 0.4787; neighbours 2 H at 0.97 Å, 2 Na at 2.31–2.66 Å
Volume 805.8 Å³ per formula unit, formation energy -2574 kcal/mol

### Mg8W9SiO49
Space group P1 (No. 1), 134 atoms in the conventional cell
Cell: a = 12.993 Å, b = 13.336 Å, c = 14.247 Å, α = 89.99 °, β = 89.93 °, γ = 60.93 °
Mg: neighbours 5 to 7 O at 1.94–2.39 Å
Si: neighbours 4 O at 1.62–1.65 Å
W: neighbours 6 O at 1.74–2.42 Å
O: neighbours 0 to 3 W at 1.74–2.42 Å, 0 to 3 Mg at 1.94–2.39 Å, 0 to 1 O at 1.20–1.58 Å, 0 to 1 Si at 1.62–1.65 Å
Volume 1078.8 Å³ per formula unit, formation energy -2911 kcal/mol

### LiSi3
Space group I4/mmm (No. 139), 8 atoms in the conventional cell
Cell: a = 3.729 Å, c = 7.997 Å
Li ×2 at 0.0000 0.0000 0.0000; neighbours 12 Si at 2.64–2.73 Å
Si ×4 at 0.0000 0.5000 0.2500; neighbours 4 Si at 2.64 Å, 4 Li at 2.73 Å
Si ×2 at 0.0000 0.0000 0.5000; neighbours 4 Li at 2.64 Å
Volume 55.6 Å³ per formula unit, formation energy 24 kcal/mol

### Li11V6O5F19
Space group P1 (No. 1), 41 atoms in the conventional cell
Cell: a = 4.865 Å, b = 5.498 Å, c = 15.821 Å, α = 80.66 °, β = 89.44 °, γ = 89.01 °
Li ×1 at 0.0087 0.0507 0.5184; neighbours 4 F at 1.85–1.96 Å
Li ×1 at 0.0477 0.1182 0.7818; neighbours 2 F at 1.82–1.84 Å, 2 O at 2.01 Å
Li ×1 at 0.4698 0.2795 0.4413; neighbours 3 F at 1.80–1.91 Å, 1 O at 1.92 Å
Li ×1 at 0.5396 0.1864 0.1776; neighbours 5 F at 1.86–2.10 Å
Li ×1 at 0.0348 0.4742 0.1131; neighbours 3 F at 1.81–1.93 Å, 1 O at 1.92 Å
Li ×1 at 0.5463 0.0972 0.8866; neighbours 3 F at 1.83–1.98 Å, 1 O at 1.95 Å
Li ×1 at 0.5403 0.7299 0.5527; neighbours 4 F at 1.79–1.91 Å
Li ×1 at 0.0253 0.5640 0.4738; neighbours 4 F at 1.82–2.32 Å, 1 O at 1.97 Å
Li ×1 at 0.4298 0.6284 0.7790; neighbours 2 F at 1.79 Å, 2 O at 2.00–2.01 Å
Li ×1 at 0.4740 0.7589 0.1371; neighbours 3 F at 1.83–1.89 Å, 1 O at 1.96 Å
Li ×1 at 0.9248 0.5512 0.8880; neighbours 3 F at 1.80–1.98 Å, 1 O at 1.91 Å
V ×1 at 0.4621 0.1808 0.6657; neighbours 2 O at 1.86–1.88 Å, 4 F at 1.99–2.11 Å
V ×1 at 0.0335 0.3443 0.3258; neighbours 1 O at 1.88 Å, 5 F at 1.90–2.03 Å
V ×1 at 0.9810 0.0126 0.0056; neighbours 2 O at 1.93–1.96 Å, 4 F at 1.94–2.07 Å
V ×1 at 0.4765 0.5119 0.9974; neighbours 2 O at 1.91–1.93 Å, 4 F at 1.95–2.04 Å
V ×1 at 0.0118 0.6738 0.6710; neighbours 2 O at 1.85–1.87 Å, 4 F at 1.96–2.13 Å
V ×1 at 0.5051 0.8113 0.3375; neighbours 1 O at 1.87 Å, 5 F at 1.88–2.07 Å
O ×1 at 0.2363 0.4061 0.7102; neighbours 2 V at 1.85 Å, 2 Li at 2.01 Å
O ×1 at 0.2711 0.5490 0.3749; neighbours 2 V at 1.87–1.88 Å, 2 Li at 1.92–1.97 Å
O ×1 at 0.2235 0.7356 0.0422; neighbours 2 Li at 1.92–1.96 Å, 2 V at 1.93 Å
O ×1 at 0.7400 0.2905 0.9598; neighbours 2 V at 1.91–1.96 Å, 2 Li at 1.91–1.95 Å
O ×1 at 0.2403 0.9093 0.7052; neighbours 2 V at 1.87 Å, 2 Li at 2.00–2.01 Å
F ×1 at 0.2633 0.0584 0.3861; neighbours 1 Li at 1.91 Å, 2 V at 2.02 Å
F ×1 at 0.2330 0.2410 0.0557; neighbours 1 Li at 1.93 Å, 2 V at 2.02 Å
F ×1 at 0.7463 0.1143 0.2948; neighbours 2 V at 2.02–2.07 Å, 1 Li at 2.10 Å
F ×1 at 0.2112 0.3785 0.2170; neighbours 2 Li at 1.86–2.05 Å, 1 V at 1.90 Å
F ×1 at 0.1721 0.0686 0.8931; neighbours 2 Li at 1.83 Å, 1 V at 1.98 Å
F ×1 at 0.2944 0.2438 0.5453; neighbours 3 Li at 1.83–2.32 Å, 1 V at 2.05 Å
F ×1 at 0.6623 0.4767 0.1117; neighbours 3 Li at 1.81–1.89 Å, 1 V at 2.01 Å
F ×1 at 0.6749 0.1274 0.7739; neighbours 2 Li at 1.82–1.87 Å, 1 V at 1.99 Å
F ×1 at 0.8383 0.2930 0.4408; neighbours 3 Li at 1.80–1.90 Å, 1 V at 2.02 Å
F ×1 at 0.7712 0.6066 0.2849; neighbours 2 V at 1.94–1.97 Å
F ×1 at 0.7286 0.4664 0.6159; neighbours 1 Li at 1.85 Å, 2 V at 2.09 Å
F ×1 at 0.2954 0.5590 0.8867; neighbours 2 Li at 1.80 Å, 1 V at 1.95 Å
F ×1 at 0.7640 0.9746 0.1105; neighbours 2 Li at 1.86–2.00 Å, 1 V at 1.94 Å
F ×1 at 0.1734 0.7414 0.5496; neighbours 3 Li at 1.79–1.86 Å, 1 V at 2.05 Å
F ×1 at 0.3499 0.9002 0.2279; neighbours 2 Li at 1.83–1.89 Å, 1 V at 1.88 Å
F ×1 at 0.7093 0.7804 0.4465; neighbours 2 Li at 1.85–1.94 Å, 1 V at 1.98 Å
F ×1 at 0.7986 0.6289 0.7782; neighbours 2 Li at 1.79–1.83 Å, 1 V at 1.96 Å
F ×1 at 0.7267 0.7943 0.9470; neighbours 2 Li at 1.98 Å, 2 V at 2.04–2.07 Å
F ×1 at 0.7385 0.9522 0.6096; neighbours 2 Li at 1.91–1.96 Å, 2 V at 2.11–2.13 Å
Volume 417.4 Å³ per formula unit, formation energy -2831 kcal/mol

### Mg2PrDy
Space group Fm-3m (No. 225), 16 atoms in the conventional cell
Cell: a = 7.632 Å
Pr ×4 at 0.0000 0.0000 0.0000; neighbours 8 Mg at 3.30 Å, 6 Dy at 3.82 Å
Dy ×4 at 0.5000 0.5000 0.5000; neighbours 8 Mg at 3.30 Å, 6 Pr at 3.82 Å
Mg ×8 at 0.7500 0.2500 0.7500; neighbours 4 Pr at 3.30 Å, 4 Dy at 3.30 Å
Volume 111.1 Å³ per formula unit, formation energy -10 kcal/mol

### Ca2SnS4
Space group P-1 (No. 2), 28 atoms in the conventional cell
Cell: a = 6.763 Å, b = 9.686 Å, c = 11.714 Å, α = 106.54 °, β = 95.16 °, γ = 105.85 °
Ca ×2 at 0.9163 0.4772 0.1660; neighbours 7 S at 2.86–2.99 Å
Ca ×2 at 0.3014 0.3452 0.3553; neighbours 6 S at 2.77–3.11 Å
Ca ×2 at 0.7638 0.0440 0.8955; neighbours 6 S at 2.83–2.95 Å
Ca ×2 at 0.3128 0.1289 0.6114; neighbours 6 S at 2.82–3.04 Å
Sn ×2 at 0.2459 0.7270 0.5419; neighbours 4 S at 2.35–2.43 Å
Sn ×2 at 0.6865 0.6960 0.9983; neighbours 5 S at 2.37–2.88 Å
S ×2 at 0.5526 0.1937 0.0710; neighbours 1 Sn at 2.37 Å, 3 Ca at 2.83–2.99 Å
S ×2 at 0.4329 0.0658 0.3624; neighbours 1 Sn at 2.43 Å, 4 Ca at 2.94–3.09 Å
S ×2 at 0.9450 0.7989 0.8782; neighbours 1 Sn at 2.51 Å, 4 Ca at 2.82–2.99 Å
S ×2 at 0.9939 0.8530 0.5687; neighbours 1 Sn at 2.35 Å, 3 Ca at 2.77–2.90 Å
S ×2 at 0.6985 0.4431 0.9335; neighbours 2 Sn at 2.38–2.88 Å, 2 Ca at 2.86–2.95 Å
S ×2 at 0.2605 0.5231 0.6138; neighbours 1 Sn at 2.38 Å, 3 Ca at 2.83–3.11 Å
S ×2 at 0.3040 0.6338 0.3423; neighbours 1 Sn at 2.36 Å, 3 Ca at 2.84–2.92 Å
S ×2 at 0.8997 0.7858 0.1954; neighbours 1 Sn at 2.39 Å, 3 Ca at 2.84–2.94 Å
Volume 174.0 Å³ per formula unit, formation energy -247 kcal/mol

### LiMnVP3O12
Space group P-1 (No. 2), 36 atoms in the conventional cell
Cell: a = 8.258 Å, b = 8.365 Å, c = 8.480 Å, α = 89.79 °, β = 61.79 °, γ = 60.74 °
Li ×2 at 0.9606 0.8319 0.0619; neighbours 5 O at 1.89–2.14 Å
Mn ×2 at 0.2755 0.8547 0.5744; neighbours 6 O at 1.89–2.21 Å
V ×2 at 0.2809 0.3560 0.0818; neighbours 6 O at 1.77–1.98 Å
P ×2 at 0.2230 0.7410 0.2530; neighbours 4 O at 1.50–1.59 Å
P ×2 at 0.5164 0.0151 0.2459; neighbours 4 O at 1.50–1.57 Å
P ×2 at 0.7943 0.4534 0.2421; neighbours 4 O at 1.47–1.60 Å
O ×2 at 0.4306 0.7333 0.1129; neighbours 1 P at 1.52 Å, 1 V at 1.87 Å
O ×2 at 0.0374 0.8712 0.2287; neighbours 1 P at 1.50 Å, 1 Li at 1.89 Å, 1 Mn at 2.21 Å
O ×2 at 0.2748 0.5308 0.2072; neighbours 1 P at 1.59 Å, 1 V at 1.78 Å
O ×2 at 0.3759 0.1687 0.1798; neighbours 1 P at 1.57 Å, 1 V at 1.78 Å
O ×2 at 0.6975 0.8257 0.0871; neighbours 1 P at 1.54 Å, 1 V at 1.98 Å, 1 Li at 2.11 Å
O ×2 at 0.8209 0.4656 0.0515; neighbours 1 P at 1.54 Å, 1 V at 1.97 Å, 1 Li at 2.09 Å
O ×2 at 0.1675 0.7889 0.4505; neighbours 1 P at 1.51 Å, 1 Mn at 1.89 Å
O ×2 at 0.6479 0.0819 0.2663; neighbours 1 P at 1.51 Å, 1 Mn at 1.91 Å, 1 Li at 2.14 Å
O ×2 at 0.3541 0.0038 0.4201; neighbours 1 P at 1.50 Å, 1 Mn at 1.91 Å
O ×2 at 0.9978 0.4427 0.2315; neighbours 1 P at 1.60 Å, 1 V at 1.77 Å
O ×2 at 0.8454 0.2509 0.2362; neighbours 1 P at 1.53 Å, 1 Mn at 1.92 Å, 1 Li at 2.13 Å
O ×2 at 0.5916 0.6125 0.4089; neighbours 1 P at 1.47 Å, 1 Mn at 2.07 Å
Volume 215.1 Å³ per formula unit, formation energy -987 kcal/mol